# Relaxed crystal structures (calculated, machine-learned potential, ±0.05 eV/atom)

### Na2ScTa3Si2P4O24
Space group P1 (No. 1), 108 atoms in the conventional cell
Cell: a = 8.706 Å, b = 8.709 Å, c = 22.199 Å, α = 89.84 °, β = 89.99 °, γ = 60.02 °
Na: neighbours 6 O at 2.30–2.62 Å
Sc: neighbours 6 O at 1.96–2.15 Å
Ta: neighbours 6 O at 1.87–2.07 Å
Si: neighbours 4 O at 1.57–1.65 Å
P: neighbours 4 O at 1.49–1.57 Å
O: neighbours 0 to 1 P at 1.49–1.57 Å, 0 to 1 Sc at 1.96–2.15 Å, 0 to 1 Ta at 1.87–2.07 Å, 0 to 1 Si at 1.57–1.65 Å, 0 to 1 Na at 2.30–2.62 Å
Volume 486.0 Å³ per formula unit, formation energy -2.943 eV/atom

### Hf2ReNi
Space group Fm-3m (No. 225), 16 atoms in the conventional cell
Cell: a = 6.437 Å
Hf ×8 at 0.7500 0.2500 0.2500
Re ×4 at 0.0000 0.0000 0.5000
Ni ×4 at 0.5000 0.5000 0.0000
Volume 66.7 Å³ per formula unit, formation energy -0.413 eV/atom
Same arrangement of atoms: Mg2AgHg, LiPd2Cd, VMn2Sn, TiTaOs2

### Hg2GeSe4
Space group I-4 (No. 82), 14 atoms in the conventional cell
Cell: a = 5.660 Å, c = 11.225 Å
Hg ×2 at 0.0000 0.0000 0.5000
Hg ×2 at 0.5000 0.0000 0.2500
Ge ×2 at 0.0000 0.5000 0.2500
Se ×8 at 0.7368 0.6909 0.3828
Volume 179.8 Å³ per formula unit, formation energy -0.325 eV/atom
Same arrangement of atoms: Ca2SnS4

# Relaxed crystal structures (±1.2 kcal/mol per atom)

NiRe2O6
Space group P-1 (No. 2), 36 atoms in the conventional cell
Cell: a = 5.463 Å, b = 7.120 Å, c = 10.891 Å, α = 108.14 °, β = 91.99 °, γ = 109.32 °
Re ×2; neighbours 6 O at 1.91–2.00 Å, 1 Re at 2.53 Å
Re ×2; neighbours 6 O at 1.82–1.99 Å, 1 Re at 2.62 Å
Re ×2; neighbours 6 O at 1.93–1.98 Å
Re ×2; neighbours 6 O at 1.82–2.06 Å, 1 Re at 2.53 Å
Ni ×2; neighbours 6 O at 1.97–2.04 Å
Ni ×2; neighbours 6 O at 1.98–2.04 Å
O ×2; neighbours 1 Re at 1.82 Å, 2 Ni at 1.98 Å
O ×2; neighbours 2 Re at 1.95 Å, 1 Ni at 2.00 Å
O ×2; neighbours 2 Re at 1.97 Å, 1 Ni at 2.01 Å
O ×2; neighbours 2 Re at 1.91–1.93 Å, 1 Ni at 2.04 Å
O ×2; neighbours 1 Re at 1.82 Å, 2 Ni at 1.97–1.99 Å
O ×2; neighbours 3 Re at 1.97–1.99 Å
O ×2; neighbours 2 Re at 1.97–2.00 Å, 1 Ni at 2.01 Å
O ×2; neighbours 2 Re at 1.91–1.94 Å, 1 Ni at 2.02 Å
O ×2; neighbours 2 Re at 1.95 Å, 1 Ni at 2.04 Å
O ×2; neighbours 2 Re at 1.94 Å, 1 Ni at 2.04 Å
O ×2; neighbours 3 Re at 1.98–2.06 Å
O ×2; neighbours 2 Re at 1.94–1.96 Å, 1 Ni at 2.00 Å
Volume 93.8 Å³ per formula unit, formation energy −308 kcal/mol

---

K6Na3Al2Ti2Si8Cl3O26
Space group C2/m (No. 12), 100 atoms in the conventional cell
Cell: a = 10.299 Å, b = 16.193 Å, c = 9.099 Å, β = 105.35 °
K ×8; neighbours 7 O at 2.75–3.38 Å, 2 Cl at 3.05–3.14 Å
K ×4; neighbours 5 O at 2.93–3.18 Å, 2 Cl at 3.12–3.20 Å
Na ×4; neighbours 4 O at 2.37–2.41 Å, 2 Cl at 2.82 Å
Na ×2; neighbours 4 O at 2.33 Å, 2 Cl at 3.07 Å
Ti ×4; neighbours 6 O at 1.94 Å
Al ×4; neighbours 4 O at 1.73 Å
Si ×8; neighbours 4 O at 1.60–1.63 Å
Si ×8; neighbours 4 O at 1.61–1.65 Å
Cl ×4; neighbours 3 Na at 2.82–3.07 Å, 3 K at 3.05–3.20 Å
Cl ×2; neighbours 6 K at 3.12 Å
O ×8; neighbours 1 Si at 1.61 Å, 1 Ti at 1.95 Å, 2 K at 2.83–3.08 Å
O ×8; neighbours 2 Si at 1.63–1.65 Å, 2 K at 2.93–3.24 Å
O ×8; neighbours 1 Si at 1.62 Å, 1 Al at 1.73 Å, 3 K at 2.75–3.38 Å
O ×8; neighbours 1 Si at 1.61 Å, 1 Al at 1.75 Å, 1 Na at 2.33 Å, 1 K at 2.89 Å
O ×8; neighbours 1 Si at 1.61 Å, 1 Ti at 1.95 Å, 1 Na at 2.41 Å, 1 K at 2.90 Å
O ×4; neighbours 2 Si at 1.62 Å, 1 K at 3.18 Å
O ×8; neighbours 1 Si at 1.60 Å, 1 Ti at 1.94 Å, 1 Na at 2.37 Å
Volume 731.6 Å³ per formula unit, formation energy −3446 kcal/mol

---

Sr3Mn2N4
Space group P-1 (No. 2), 18 atoms in the conventional cell
Cell: a = 5.676 Å, b = 7.081 Å, c = 7.121 Å, α = 76.52 °, β = 87.58 °, γ = 87.33 °
Sr ×2; neighbours 6 N at 2.63–3.04 Å
Sr ×2; neighbours 6 N at 2.58–3.03 Å
Sr ×2; neighbours 6 N at 2.58–2.75 Å
Mn ×2; neighbours 4 N at 1.83–2.00 Å, 1 Mn at 2.55 Å
Mn ×2; neighbours 4 N at 2.06–2.13 Å, 1 Mn at 2.53 Å
N ×2; neighbours 2 Mn at 1.87–2.00 Å, 5 Sr at 2.73–3.04 Å
N ×2; neighbours 2 Mn at 2.06–2.13 Å, 5 Sr at 2.65–3.03 Å
N ×2; neighbours 2 Mn at 1.83–2.13 Å, 4 Sr at 2.58–2.67 Å
N ×2; neighbours 2 Mn at 1.88–2.09 Å, 4 Sr at 2.58–2.73 Å
Volume 139.0 Å³ per formula unit, formation energy −127 kcal/mol